# Relaxed crystal structures (calculated, ±3 kJ/mol per atom)

### LiFe2B2O6
Space group P1 (No. 1), 44 atoms in the conventional cell
Cell: a = 5.171 Å, b = 8.957 Å, c = 9.820 Å, α = 89.53 °, β = 89.28 °, γ = 89.63 °
Li ×1 at 0.1741 0.1683 0.1482; neighbours 4 O at 1.93–2.11 Å
Li ×1 at 0.3215 0.3331 0.8628; neighbours 4 O at 1.90–2.07 Å
Li ×1 at 0.6610 0.6708 0.6449; neighbours 5 O at 1.91–2.42 Å
Li ×1 at 0.8472 0.8283 0.3635; neighbours 4 O at 1.88–2.05 Å
Fe ×1 at 0.1588 0.8389 0.6323; neighbours 5 O at 1.89–2.07 Å
Fe ×1 at 0.1683 0.5051 0.1340; neighbours 5 O at 1.92–2.05 Å
Fe ×1 at 0.3119 0.9942 0.8755; neighbours 5 O at 1.95–2.13 Å
Fe ×1 at 0.3551 0.6522 0.3769; neighbours 5 O at 1.93–2.16 Å
Fe ×1 at 0.6788 0.3328 0.6319; neighbours 5 O at 1.89–2.06 Å
Fe ×1 at 0.6714 0.9963 0.1249; neighbours 5 O at 1.87–2.10 Å
Fe ×1 at 0.8340 0.1636 0.3822; neighbours 5 O at 1.92–2.17 Å
Fe ×1 at 0.8149 0.5122 0.8877; neighbours 5 O at 1.89–2.23 Å
B ×1 at 0.1755 0.5038 0.6382; neighbours 3 O at 1.35–1.39 Å
B ×1 at 0.1723 0.8329 0.1354; neighbours 3 O at 1.36–1.39 Å
B ×1 at 0.3288 0.9914 0.3701; neighbours 3 O at 1.34–1.40 Å
B ×1 at 0.3177 0.6653 0.8706; neighbours 3 O at 1.34–1.40 Å
B ×1 at 0.6589 0.9959 0.6265; neighbours 3 O at 1.36 Å
B ×1 at 0.6628 0.3315 0.1283; neighbours 3 O at 1.36–1.39 Å
B ×1 at 0.8455 0.5023 0.3885; neighbours 3 O at 1.36–1.38 Å
B ×1 at 0.8319 0.1702 0.8869; neighbours 3 O at 1.36–1.39 Å
O ×1 at 0.0927 0.4949 0.3330; neighbours 1 B at 1.38 Å, 2 Fe at 1.99–2.02 Å
O ×1 at 0.0936 0.1712 0.8983; neighbours 1 B at 1.36 Å, 1 Li at 1.90 Å, 1 Fe at 1.95 Å
O ×1 at 0.1687 0.7884 0.8336; neighbours 1 B at 1.39 Å, 2 Fe at 2.03 Å
O ×1 at 0.2161 0.8628 0.4247; neighbours 1 B at 1.39 Å, 1 Li at 2.03 Å, 2 Fe at 2.07 Å
O ×1 at 0.1876 0.1141 0.3425; neighbours 1 B at 1.34 Å, 1 Fe at 1.92 Å, 1 Li at 1.97 Å
O ×1 at 0.1950 0.5402 0.9275; neighbours 1 B at 1.40 Å, 2 Fe at 2.03–2.05 Å, 1 Li at 2.07 Å
O ×1 at 0.3277 0.3833 0.6631; neighbours 1 B at 1.35 Å, 1 Fe at 1.89 Å, 1 Li at 2.01 Å
O ×1 at 0.3113 0.9561 0.0897; neighbours 1 B at 1.39 Å, 2 Fe at 1.93–2.13 Å, 1 Li at 2.11 Å
O ×1 at 0.2827 0.6364 0.5915; neighbours 1 B at 1.39 Å, 2 Fe at 1.96–2.14 Å, 1 Li at 2.06 Å
O ×1 at 0.3022 0.7022 0.1640; neighbours 1 B at 1.37 Å, 2 Fe at 1.93–2.16 Å
O ×1 at 0.3997 0.3370 0.1211; neighbours 1 B at 1.36 Å, 1 Fe at 1.92 Å, 1 Li at 1.93 Å
O ×1 at 0.4032 0.9928 0.6679; neighbours 1 B at 1.38 Å, 2 Fe at 1.91–2.09 Å
O ×1 at 0.5911 0.9862 0.3352; neighbours 1 B at 1.40 Å, 1 Li at 1.95 Å, 2 Fe at 2.09 Å
O ×1 at 0.5729 0.6639 0.8432; neighbours 1 B at 1.34 Å, 1 Fe at 1.89 Å, 1 Li at 1.99 Å
O ×1 at 0.6995 0.2955 0.8387; neighbours 1 B at 1.39 Å, 1 Li at 1.99 Å, 2 Fe at 2.06–2.10 Å
O ×1 at 0.7273 0.3724 0.4335; neighbours 1 B at 1.38 Å, 2 Fe at 1.99–2.01 Å
O ×1 at 0.7229 0.6361 0.4026; neighbours 1 B at 1.36 Å, 2 Li at 1.88–2.42 Å, 1 Fe at 1.93 Å
O ×1 at 0.6868 0.0479 0.9280; neighbours 1 B at 1.39 Å, 2 Fe at 1.99–2.07 Å
O ×1 at 0.8127 0.4528 0.0943; neighbours 1 B at 1.38 Å, 2 Fe at 1.95–2.09 Å
O ×1 at 0.7977 0.8666 0.6151; neighbours 1 B at 1.36 Å, 1 Fe at 1.89 Å, 1 Li at 1.91 Å
O ×1 at 0.7704 0.1302 0.5919; neighbours 1 B at 1.38 Å, 2 Fe at 1.92–2.10 Å
O ×1 at 0.7877 0.1993 0.1653; neighbours 1 B at 1.39 Å, 2 Fe at 1.96–2.17 Å, 1 Li at 2.02 Å
O ×1 at 0.9142 0.8458 0.1581; neighbours 1 B at 1.36 Å, 1 Fe at 1.87 Å, 1 Li at 2.05 Å
O ×1 at 0.9122 0.5011 0.6662; neighbours 1 B at 1.39 Å, 2 Fe at 1.97–2.23 Å, 1 Li at 2.00 Å
Volume 113.7 Å³ per formula unit, formation energy -2323 kJ/mol

### LiFe4B4O12
Space group P1 (No. 1), 42 atoms in the conventional cell
Cell: a = 5.164 Å, b = 5.173 Å, c = 19.802 Å, α = 89.60 °, β = 89.99 °, γ = 60.50 °
Li ×1 at 0.6635 0.3571 0.6695; neighbours 4 O at 1.86–2.07 Å
Li ×1 at 0.6478 0.3195 0.9266; neighbours 4 O at 1.87–2.08 Å
Fe ×1 at 0.0067 0.3169 0.8122; neighbours 5 O at 1.87–2.07 Å
Fe ×1 at 0.0112 0.3316 0.3098; neighbours 5 O at 1.83–2.04 Å
Fe ×1 at 0.3150 0.9782 0.9373; neighbours 5 O at 1.91–2.12 Å
Fe ×1 at 0.3282 0.0123 0.4341; neighbours 5 O at 1.83–2.04 Å
Fe ×1 at 0.6748 0.9859 0.5618; neighbours 5 O at 1.86–2.11 Å
Fe ×1 at 0.6741 0.9961 0.0596; neighbours 5 O at 1.85–2.08 Å
Fe ×1 at 0.0032 0.6826 0.6890; neighbours 5 O at 1.93–2.13 Å
Fe ×1 at 0.0078 0.6783 0.1835; neighbours 5 O at 1.83–2.05 Å
B ×1 at 0.9956 0.6485 0.9361; neighbours 3 O at 1.34–1.39 Å
B ×1 at 0.0002 0.6705 0.4358; neighbours 3 O at 1.34–1.39 Å
B ×1 at 0.6650 0.9837 0.8152; neighbours 3 O at 1.35–1.38 Å
B ×1 at 0.6716 0.0009 0.3099; neighbours 3 O at 1.34–1.39 Å
B ×1 at 0.3308 0.0036 0.6879; neighbours 3 O at 1.35–1.40 Å
B ×1 at 0.3483 0.0097 0.1836; neighbours 3 O at 1.34–1.39 Å
B ×1 at 0.0073 0.3337 0.5638; neighbours 3 O at 1.35–1.38 Å
B ×1 at 0.0013 0.3333 0.0587; neighbours 3 O at 1.35–1.39 Å
O ×1 at 0.8865 0.7208 0.7895; neighbours 1 B at 1.38 Å, 2 Fe at 1.91–2.06 Å
O ×1 at 0.8807 0.7350 0.2813; neighbours 1 B at 1.39 Å, 2 Fe at 1.93–2.02 Å
O ×1 at 0.7388 0.9012 0.9572; neighbours 1 B at 1.39 Å, 2 Fe at 2.06–2.08 Å, 1 Li at 2.06 Å
O ×1 at 0.9703 0.4056 0.9147; neighbours 1 B at 1.39 Å, 1 Li at 1.94 Å, 2 Fe at 2.07–2.09 Å
O ×1 at 0.7319 0.8825 0.4638; neighbours 1 B at 1.39 Å, 2 Fe at 1.94–2.00 Å
O ×1 at 0.0113 0.4156 0.4104; neighbours 1 B at 1.39 Å, 2 Fe at 1.97–2.04 Å
O ×1 at 0.3970 0.0052 0.8331; neighbours 1 B at 1.38 Å, 2 Fe at 1.90–2.12 Å
O ×1 at 0.7830 0.2756 0.5749; neighbours 1 B at 1.35 Å, 1 Fe at 1.86 Å, 1 Li at 1.96 Å
O ×1 at 0.4138 0.0141 0.3353; neighbours 1 B at 1.39 Å, 2 Fe at 1.98–2.01 Å
O ×1 at 0.7567 0.3047 0.0520; neighbours 1 B at 1.35 Å, 1 Fe at 1.85 Å
O ×1 at 0.7060 0.2204 0.8243; neighbours 1 B at 1.35 Å, 1 Fe at 1.87 Å, 1 Li at 2.08 Å
O ×1 at 0.7167 0.2335 0.3132; neighbours 1 B at 1.34 Å, 1 Fe at 1.83 Å
O ×1 at 0.3471 0.7356 0.6864; neighbours 1 B at 1.35 Å, 1 Li at 1.86 Å, 1 Fe at 1.93 Å
O ×1 at 0.3021 0.7777 0.1789; neighbours 1 B at 1.34 Å, 1 Fe at 1.83 Å
O ×1 at 0.2611 0.6379 0.9358; neighbours 1 B at 1.34 Å, 1 Li at 1.87 Å, 1 Fe at 1.91 Å
O ×1 at 0.5689 0.0367 0.6654; neighbours 1 B at 1.39 Å, 1 Li at 1.95 Å, 2 Fe at 2.11–2.13 Å
O ×1 at 0.2345 0.7141 0.4338; neighbours 1 B at 1.34 Å, 1 Fe at 1.83 Å
O ×1 at 0.6070 0.0001 0.1600; neighbours 1 B at 1.39 Å, 2 Fe at 1.97–2.02 Å
O ×1 at 0.9799 0.5974 0.5864; neighbours 1 B at 1.38 Å, 2 Fe at 1.90–2.10 Å
O ×1 at 0.9850 0.5913 0.0837; neighbours 1 B at 1.39 Å, 2 Fe at 1.97–2.05 Å
O ×1 at 0.2685 0.1299 0.5334; neighbours 1 B at 1.38 Å, 2 Fe at 1.93–2.04 Å
O ×1 at 0.2741 0.1092 0.0373; neighbours 1 B at 1.38 Å, 2 Fe at 1.90–2.07 Å
O ×1 at 0.0732 0.2553 0.7103; neighbours 1 B at 1.40 Å, 2 Fe at 2.05–2.10 Å, 1 Li at 2.07 Å
O ×1 at 0.1374 0.2746 0.2123; neighbours 1 B at 1.39 Å, 2 Fe at 1.93–2.01 Å
Volume 230.2 Å³ per formula unit, formation energy -4342 kJ/mol


### Li2FeB5O10
Space group P2_1/c (No. 14), 72 atoms in the conventional cell
Cell: a = 7.089 Å, b = 15.061 Å, c = 7.097 Å, β = 90.66 °
Li ×4 at 0.9095 0.8319 0.4900; neighbours 4 O at 1.92–1.99 Å
Li ×4 at 0.6827 0.0736 0.9068; neighbours 4 O at 1.95–2.02 Å
Fe ×4 at 0.8564 0.8764 0.9627; neighbours 4 O at 1.85–1.87 Å
B ×4 at 0.8026 0.9730 0.5898; neighbours 3 O at 1.35–1.40 Å
B ×4 at 0.7768 0.2227 0.9786; neighbours 3 O at 1.35–1.40 Å
B ×4 at 0.7520 0.4956 0.7615; neighbours 3 O at 1.34–1.39 Å
B ×4 at 0.6765 0.3804 0.9964; neighbours 4 O at 1.44–1.50 Å
B ×4 at 0.5524 0.7411 0.9951; neighbours 3 O at 1.34–1.40 Å
O ×4 at 0.9019 0.1556 0.9595; neighbours 1 B at 1.35 Å, 1 Fe at 1.86 Å, 1 Li at 2.02 Å
O ×4 at 0.8606 0.9093 0.7114; neighbours 1 B at 1.35 Å, 1 Fe at 1.85 Å, 1 Li at 1.99 Å
O ×4 at 0.8242 0.1910 0.5103; neighbours 2 B at 1.36–1.50 Å, 1 Li at 1.92 Å
O ×4 at 0.8369 0.5477 0.9010; neighbours 2 B at 1.39 Å, 1 Li at 1.99 Å
O ×4 at 0.7469 0.5252 0.5798; neighbours 1 B at 1.36 Å, 1 Fe at 1.87 Å, 1 Li at 1.98 Å
O ×4 at 0.7349 0.7673 0.9823; neighbours 1 B at 1.36 Å, 1 Fe at 1.86 Å, 1 Li at 1.94 Å
O ×4 at 0.7201 0.0507 0.6390; neighbours 2 B at 1.36–1.48 Å, 1 Li at 1.95 Å
O ×4 at 0.6759 0.4170 0.8068; neighbours 2 B at 1.34–1.45 Å
O ×4 at 0.5879 0.1976 0.9604; neighbours 2 B at 1.40 Å, 1 Li at 2.02 Å
O ×4 at 0.5068 0.6556 0.9638; neighbours 2 B at 1.34–1.44 Å
Volume 189.4 Å³ per formula unit, formation energy -4412 kJ/mol

### Li3Fe8B8O24
Space group P1 (No. 1), 43 atoms in the conventional cell
Cell: a = 5.150 Å, b = 8.930 Å, c = 11.104 Å, α = 111.75 °, β = 102.24 °, γ = 91.20 °
Li ×1 at 0.2771 0.9170 0.8481; neighbours 4 O at 1.92–2.11 Å
Li ×1 at 0.2370 0.5880 0.1603; neighbours 4 O at 1.88–2.06 Å
Li ×1 at 0.7397 0.0916 0.1574; neighbours 4 O at 1.88–2.05 Å
Fe ×1 at 0.7319 0.4103 0.1273; neighbours 5 O at 1.92–2.12 Å
Fe ×1 at 0.7838 0.1146 0.8788; neighbours 5 O at 1.91–2.08 Å
Fe ×1 at 0.5438 0.5193 0.3798; neighbours 5 O at 1.86–2.09 Å
Fe ×1 at 0.9641 0.9765 0.6281; neighbours 5 O at 1.91–2.17 Å
Fe ×1 at 0.0376 0.0197 0.3795; neighbours 5 O at 1.87–2.16 Å
Fe ×1 at 0.4763 0.4832 0.6348; neighbours 5 O at 1.82–2.08 Å
Fe ×1 at 0.2237 0.9061 0.1251; neighbours 5 O at 1.94–2.16 Å
Fe ×1 at 0.2677 0.5963 0.8813; neighbours 5 O at 1.85–2.04 Å
B ×1 at 0.9876 0.6460 0.6379; neighbours 3 O at 1.34–1.40 Å
B ×1 at 0.2326 0.2335 0.1264; neighbours 3 O at 1.35–1.39 Å
B ×1 at 0.4789 0.1507 0.6324; neighbours 3 O at 1.34–1.39 Å
B ×1 at 0.7260 0.7354 0.1256; neighbours 3 O at 1.35–1.40 Å
B ×1 at 0.5222 0.8515 0.3710; neighbours 3 O at 1.35–1.38 Å
B ×1 at 0.2803 0.2695 0.8833; neighbours 3 O at 1.35–1.40 Å
B ×1 at 0.0315 0.3560 0.3749; neighbours 3 O at 1.35–1.38 Å
B ×1 at 0.7711 0.7776 0.8787; neighbours 3 O at 1.36–1.39 Å
O ×1 at 0.9558 0.2157 0.0825; neighbours 1 B at 1.39 Å, 1 Li at 2.05 Å, 2 Fe at 2.07 Å
O ×1 at 0.8718 0.4576 0.3329; neighbours 1 B at 1.38 Å, 2 Fe at 1.90–2.12 Å
O ×1 at 0.6588 0.9166 0.8873; neighbours 1 B at 1.36 Å, 1 Fe at 1.91 Å, 1 Li at 1.92 Å
O ×1 at 0.0999 0.7944 0.6619; neighbours 1 B at 1.34 Å, 1 Fe at 1.91 Å, 1 Li at 1.95 Å
O ×1 at 0.7187 0.5973 0.5761; neighbours 1 B at 1.39 Å, 2 Fe at 1.95–2.02 Å
O ×1 at 0.3670 0.3888 0.1780; neighbours 1 B at 1.39 Å, 1 Li at 1.98 Å, 2 Fe at 2.09 Å
O ×1 at 0.8705 0.6119 0.1278; neighbours 1 B at 1.35 Å, 1 Li at 1.88 Å, 1 Fe at 1.92 Å
O ×1 at 0.6334 0.0535 0.6847; neighbours 1 B at 1.39 Å, 2 Fe at 1.99 Å
O ×1 at 0.1347 0.1173 0.8386; neighbours 1 B at 1.40 Å, 2 Fe at 1.95–2.17 Å, 1 Li at 1.98 Å
O ×1 at 0.7877 0.9052 0.4305; neighbours 1 B at 1.38 Å, 2 Fe at 1.92–2.04 Å
O ×1 at 0.4222 0.6998 0.3486; neighbours 1 B at 1.35 Å, 1 Fe at 1.86 Å, 1 Li at 1.96 Å
O ×1 at 0.5518 0.2793 0.9283; neighbours 1 B at 1.37 Å, 2 Fe at 1.91–2.07 Å
O ×1 at 0.4466 0.7102 0.0799; neighbours 1 B at 1.40 Å, 2 Fe at 2.04–2.08 Å, 1 Li at 2.06 Å
O ×1 at 0.2128 0.0956 0.5712; neighbours 1 B at 1.38 Å, 2 Fe at 1.97 Å
O ×1 at 0.8526 0.8915 0.1697; neighbours 1 B at 1.39 Å, 1 Li at 1.93 Å, 2 Fe at 2.09–2.16 Å
O ×1 at 0.3590 0.9505 0.3272; neighbours 1 B at 1.38 Å, 2 Fe at 1.91–2.08 Å
O ×1 at 0.1552 0.4020 0.8882; neighbours 1 B at 1.35 Å, 1 Fe at 1.85 Å
O ×1 at 0.6097 0.6328 0.8352; neighbours 1 B at 1.39 Å, 2 Fe at 1.99–2.08 Å
O ×1 at 0.2961 0.4124 0.4394; neighbours 1 B at 1.38 Å, 2 Fe at 1.94–2.02 Å
O ×1 at 0.9318 0.2024 0.3457; neighbours 1 B at 1.35 Å, 1 Fe at 1.87 Å, 1 Li at 1.97 Å
O ×1 at 0.5872 0.2949 0.6441; neighbours 1 B at 1.34 Å, 1 Fe at 1.82 Å
O ×1 at 0.3684 0.1028 0.1166; neighbours 1 B at 1.35 Å, 1 Li at 1.88 Å, 1 Fe at 1.94 Å
O ×1 at 0.1337 0.5380 0.6811; neighbours 1 B at 1.40 Å, 2 Fe at 1.96–2.04 Å
O ×1 at 0.0476 0.7796 0.9149; neighbours 1 B at 1.39 Å, 2 Fe at 1.98–2.16 Å, 1 Li at 2.11 Å
Volume 460.8 Å³ per formula unit, formation energy -8992 kJ/mol